Relaxed crystal structures (computed, ±6 kJ/mol per atom)

### UPdSn
Space group P6/mmm (No. 191), 6 atoms in the conventional cell
Cell: a = 5.017 Å, c = 5.553 Å
U ×2; neighbours 2 U at 2.61–2.94 Å, 6 Pd at 3.18 Å, 6 Sn at 3.25 Å
Sn ×2; neighbours 2 Pd at 2.78 Å, 3 Sn at 2.90 Å, 6 U at 3.25 Å
Pd ×2; neighbours 2 Sn at 2.78 Å, 3 Pd at 2.90 Å, 6 U at 3.18 Å
Volume 60.5 Å³ per formula unit, formation energy -127 kJ/mol

### Sr18Ni13O42
Space group P1 (No. 1), 73 atoms in the conventional cell
Cell: a = 9.413 Å, b = 9.413 Å, c = 13.116 Å, α = 68.97 °, β = 68.98 °, γ = 60.01 °
Sr: neighbours 9 to 10 O at 2.38–3.14 Å
Ni: neighbours 6 O at 1.82–2.18 Å
O: neighbours 1 to 2 Ni at 1.82–2.18 Å, 4 Sr at 2.38–3.14 Å
Volume 916.1 Å³ per formula unit, formation energy -14799 kJ/mol

### Mn2Ni21B6
Space group Fm-3m (No. 225), 116 atoms in the conventional cell
Cell: a = 10.430 Å
Mn ×8; neighbours 16 Ni at 2.42–2.87 Å
Ni ×4; neighbours 12 Ni at 2.50 Å
Ni ×32; neighbours 3 B at 2.07 Å, 1 Mn at 2.42 Å, 9 Ni at 2.43–2.60 Å
Ni ×48; neighbours 2 B at 2.07 Å, 10 Ni at 2.38–2.60 Å, 2 Mn at 2.87 Å
B ×24; neighbours 8 Ni at 2.07 Å
Volume 283.7 Å³ per formula unit, formation energy -720 kJ/mol

### Pr3CoGe2
Space group Pnma (No. 62), 24 atoms in the conventional cell
Cell: a = 11.904 Å, b = 4.258 Å, c = 11.344 Å
Pr ×4; neighbours 5 Ge at 3.00–3.13 Å, 3 Co at 3.05–3.09 Å, 9 Pr at 3.50–4.26 Å
Pr ×4; neighbours 1 Co at 2.86 Å, 5 Ge at 3.04–3.29 Å, 11 Pr at 3.79–4.26 Å
Pr ×4; neighbours 2 Co at 2.87 Å, 5 Ge at 3.05–3.57 Å, 10 Pr at 3.50–4.26 Å
Co ×4; neighbours 3 Ge at 2.53–2.55 Å, 6 Pr at 2.86–3.09 Å
Ge ×4; neighbours 2 Co at 2.55 Å, 7 Pr at 3.00–3.17 Å
Ge ×4; neighbours 1 Co at 2.53 Å, 8 Pr at 3.10–3.57 Å
Volume 143.8 Å³ per formula unit, formation energy -439 kJ/mol

### Ho2CoGe6
Space group Amm2 (No. 38), 18 atoms in the conventional cell
Cell: a = 4.003 Å, b = 3.941 Å, c = 21.261 Å
Ho ×2; neighbours 10 Ge at 2.94–3.17 Å, 6 Ho at 3.94–4.02 Å
Ho ×2; neighbours 10 Ge at 3.00–3.31 Å, 4 Co at 3.06 Å, 6 Ho at 3.94–4.02 Å
Co ×2; neighbours 5 Ge at 2.27–2.33 Å, 4 Ho at 3.06 Å
Ge ×2; neighbours 2 Co at 2.33 Å, 5 Ge at 2.48–2.81 Å, 2 Ho at 3.12 Å
Ge ×2; neighbours 5 Ge at 2.48–2.81 Å, 2 Ho at 2.97 Å
Ge ×2; neighbours 2 Co at 2.31 Å, 5 Ge at 2.49–2.81 Å, 2 Ho at 3.15 Å
Ge ×2; neighbours 5 Ge at 2.49–2.81 Å, 2 Ho at 2.97 Å
Ge ×2; neighbours 1 Co at 2.27 Å, 2 Ge at 2.53 Å, 6 Ho at 3.00–3.17 Å
Ge ×2; neighbours 2 Ge at 2.53 Å, 6 Ho at 2.94–3.31 Å
Volume 167.7 Å³ per formula unit, formation energy -461 kJ/mol

### Li2Cr3SnO8
Space group P-1 (No. 2), 14 atoms in the conventional cell
Cell: a = 5.777 Å, b = 5.822 Å, c = 5.985 Å, α = 61.01 °, β = 61.45 °, γ = 60.85 °
Li ×2; neighbours 4 O at 1.91–2.13 Å
Cr ×1; neighbours 6 O at 1.89–1.97 Å
Cr ×1; neighbours 6 O at 1.98 Å
Cr ×1; neighbours 6 O at 1.98–2.00 Å
Sn ×1; neighbours 6 O at 2.04–2.07 Å
O ×2; neighbours 3 Cr at 1.89–2.00 Å, 1 Li at 2.13 Å
O ×2; neighbours 1 Li at 1.95 Å, 2 Cr at 1.97–1.99 Å, 1 Sn at 2.05 Å
O ×2; neighbours 2 Cr at 1.94–2.00 Å, 1 Li at 1.97 Å, 1 Sn at 2.07 Å
O ×2; neighbours 1 Li at 1.91 Å, 2 Cr at 1.98 Å, 1 Sn at 2.04 Å
Volume 145.9 Å³ per formula unit, formation energy -2985 kJ/mol

### Li3MnP2O8
Space group P1 (No. 1), 42 atoms in the conventional cell
Cell: a = 8.170 Å, b = 8.240 Å, c = 8.886 Å, α = 63.68 °, β = 62.66 °, γ = 61.78 °
Li ×1; neighbours 4 O at 1.85–2.13 Å
Li ×1; neighbours 4 O at 1.90–2.07 Å
Li ×1; neighbours 4 O at 1.91–2.11 Å
Li ×1; neighbours 4 O at 1.90–2.30 Å
Li ×1; neighbours 3 O at 1.87–1.93 Å
Li ×1; neighbours 4 O at 1.98–2.23 Å
Li ×1; neighbours 4 O at 1.89–2.02 Å
Li ×1; neighbours 4 O at 1.90–2.07 Å
Li ×1; neighbours 4 O at 1.88–2.15 Å
Mn ×1; neighbours 6 O at 1.86–2.18 Å
Mn ×1; neighbours 6 O at 1.92–2.18 Å
Mn ×1; neighbours 6 O at 1.88–2.28 Å
P ×1; neighbours 4 O at 1.52–1.56 Å
P ×1; neighbours 4 O at 1.50–1.58 Å
P ×1; neighbours 4 O at 1.51–1.56 Å
P ×1; neighbours 4 O at 1.49–1.56 Å
P ×1; neighbours 4 O at 1.51–1.58 Å
P ×1; neighbours 4 O at 1.51–1.59 Å
O ×1; neighbours 1 P at 1.52 Å, 1 Li at 1.90 Å, 1 Mn at 2.18 Å
O ×1; neighbours 1 P at 1.56 Å, 1 Mn at 1.93 Å, 1 Li at 1.96 Å
O ×1; neighbours 1 P at 1.53 Å, 3 Li at 1.91–2.02 Å
O ×1; neighbours 1 P at 1.51 Å, 1 Mn at 1.88 Å
O ×1; neighbours 1 P at 1.56 Å, 1 Mn at 1.93 Å, 1 Li at 2.00 Å
O ×1; neighbours 1 P at 1.51 Å, 1 Li at 1.91 Å, 1 Mn at 2.16 Å
O ×1; neighbours 1 P at 1.59 Å, 1 Mn at 1.93 Å, 2 Li at 2.05–2.13 Å
O ×1; neighbours 1 P at 1.51 Å, 2 Li at 1.85–1.88 Å
O ×1; neighbours 1 P at 1.54 Å, 1 Mn at 1.96 Å, 1 Li at 2.02 Å
O ×1; neighbours 1 P at 1.52 Å, 1 Mn at 1.88 Å
O ×1; neighbours 1 P at 1.54 Å, 2 Li at 2.00–2.07 Å, 1 Mn at 2.18 Å
O ×1; neighbours 1 P at 1.53 Å, 3 Li at 1.90–2.23 Å
O ×1; neighbours 1 P at 1.55 Å, 1 Mn at 1.92 Å, 1 Li at 1.95 Å
O ×1; neighbours 1 P at 1.54 Å, 3 Li at 1.90–2.00 Å
O ×1; neighbours 1 P at 1.53 Å, 1 Mn at 1.93 Å, 1 Li at 2.08 Å
O ×1; neighbours 1 P at 1.52 Å, 1 Li at 1.88 Å, 1 Mn at 2.09 Å
O ×1; neighbours 1 P at 1.58 Å, 1 Mn at 2.02 Å, 2 Li at 2.03–2.11 Å
O ×1; neighbours 1 P at 1.49 Å, 1 Mn at 2.15 Å
O ×1; neighbours 1 P at 1.53 Å, 3 Li at 1.92–2.00 Å
O ×1; neighbours 1 P at 1.51 Å, 2 Li at 1.87–1.89 Å
O ×1; neighbours 1 P at 1.50 Å, 1 Mn at 1.86 Å
O ×1; neighbours 1 P at 1.58 Å, 1 Mn at 1.97 Å, 2 Li at 2.07–2.15 Å
O ×1; neighbours 1 P at 1.56 Å, 1 Mn at 1.94 Å, 1 Li at 1.95 Å
O ×1; neighbours 1 P at 1.53 Å, 2 Li at 1.91–2.30 Å, 1 Mn at 2.28 Å
Volume 149.4 Å³ per formula unit, formation energy -3396 kJ/mol

### BaMg14La
Space group P-6m2 (No. 187), 16 atoms in the conventional cell
Cell: a = 6.830 Å, c = 10.457 Å
Ba ×1; neighbours 12 Mg at 3.40–3.42 Å, 2 La at 5.23 Å
La ×1; neighbours 12 Mg at 3.30–3.42 Å, 2 Ba at 5.23 Å
Mg ×3; neighbours 10 Mg at 3.17–3.51 Å, 2 La at 3.42 Å
Mg ×3; neighbours 8 Mg at 3.23–3.33 Å, 2 Ba at 3.42 Å
Mg ×6; neighbours 8 Mg at 3.17–3.42 Å, 1 La at 3.30 Å, 1 Ba at 3.40 Å
Mg ×2; neighbours 12 Mg at 3.32–3.42 Å
Volume 422.4 Å³ per formula unit, formation energy 69 kJ/mol